## Crystal structures (calculated, ±5 kJ/mol per atom)

Zr2CuGa
Space group Fm-3m (No. 225), 16 atoms in the conventional cell
Cell: a = 6.580 Å
Zr ×8 at 0.7500 0.7500 0.7500
Ga ×4 at 0.5000 0.5000 0.5000
Cu ×4 at 0.0000 0.0000 0.0000
Volume 71.2 Å³ per formula unit, formation energy −153 kJ/mol

Li4FeNbW2O12
Space group P1 (No. 1), 20 atoms in the conventional cell
Cell: a = 5.062 Å, b = 5.394 Å, c = 7.428 Å, α = 85.09 °, β = 89.88 °, γ = 89.99 °
Li ×1 at 0.9985 0.5991 0.2756
Li ×1 at 0.5002 0.0687 0.8103
Li ×1 at 0.0059 0.5826 0.8052
Li ×1 at 0.4952 0.0496 0.2630
Nb ×1 at 0.5003 0.5254 0.5159
Fe ×1 at 0.0012 0.0139 0.0040
W ×1 at 0.0070 0.0263 0.4991
W ×1 at 0.4928 0.4992 0.0147
O ×1 at 0.6910 0.8039 0.4239
O ×1 at 0.8769 0.9785 0.7283
O ×1 at 0.6750 0.1810 0.0444
O ×1 at 0.8180 0.3016 0.4240
O ×1 at 0.2087 0.2996 0.9243
O ×1 at 0.6344 0.4843 0.7451
O ×1 at 0.3717 0.4741 0.2475
O ×1 at 0.8024 0.6689 0.0475
O ×1 at 0.1759 0.6717 0.5561
O ×1 at 0.3065 0.7805 0.9302
O ×1 at 0.1181 0.9665 0.2578
O ×1 at 0.3204 0.1671 0.5542
Volume 202.1 Å³ per formula unit, formation energy −4561 kJ/mol